Relaxed crystal structures (calculated, from a machine-learned potential, ±0.05 eV/atom)

### Sr2Cu2AlCrO7
Space group Ima2 (No. 46), 52 atoms in the conventional cell
Cell: a = 22.894 Å, b = 5.292 Å, c = 5.246 Å
Sr ×8; neighbours 9 O at 2.49–3.23 Å
Al ×4; neighbours 4 O at 1.81 Å
Cr ×4; neighbours 4 O at 1.88 Å
Cu ×8; neighbours 4 O at 1.94 Å
O ×4; neighbours 2 Cr at 1.88 Å, 2 Sr at 2.50 Å
O ×8; neighbours 1 Al at 1.81 Å, 2 Cu at 1.94 Å, 2 Sr at 2.49–3.17 Å
O ×8; neighbours 1 Al at 1.81 Å, 2 Cu at 1.94 Å, 2 Sr at 2.50–3.23 Å
O ×8; neighbours 1 Cr at 1.89 Å, 4 Sr at 2.58–2.83 Å
Volume 158.9 Å³ per formula unit, formation energy -2.228 eV/atom

### HfZrFe2
Space group Fm-3m (No. 225), 16 atoms in the conventional cell
Cell: a = 6.308 Å
Hf ×4; neighbours 8 Fe at 2.73 Å, 6 Zr at 3.15 Å
Zr ×4; neighbours 8 Fe at 2.73 Å, 6 Hf at 3.15 Å
Fe ×8; neighbours 4 Zr at 2.73 Å, 4 Hf at 2.73 Å, 6 Fe at 3.15 Å
Volume 62.8 Å³ per formula unit, formation energy -0.231 eV/atom

### BeNbOs2
Space group Fm-3m (No. 225), 16 atoms in the conventional cell
Cell: a = 6.043 Å
Be ×4; neighbours 8 Os at 2.62 Å, 6 Nb at 3.02 Å
Nb ×4; neighbours 8 Os at 2.62 Å, 6 Be at 3.02 Å
Os ×8; neighbours 4 Nb at 2.62 Å, 4 Be at 2.62 Å, 6 Os at 3.02 Å
Volume 55.2 Å³ per formula unit, formation energy -0.089 eV/atom

### Fe3P
Space group I-4 (No. 82), 32 atoms in the conventional cell
Cell: a = 9.042 Å, c = 4.399 Å
Fe ×8; neighbours 4 P at 2.28–2.32 Å, 12 Fe at 2.50–3.52 Å
Fe ×8; neighbours 3 P at 2.25–2.39 Å, 11 Fe at 2.47–3.52 Å
Fe ×8; neighbours 2 P at 2.30–2.36 Å, 13 Fe at 2.40–3.50 Å
P ×8; neighbours 9 Fe at 2.25–2.39 Å
Volume 45.0 Å³ per formula unit, formation energy -0.309 eV/atom

---

Relaxed crystal structures (±5 kJ/mol per atom)

### Fe3C
Space group I4/mmm (No. 139), 8 atoms in the conventional cell
Cell: a = 2.837 Å, c = 10.053 Å
Fe ×2 at 0.5000 0.5000 0.5000; neighbours 4 C at 2.01 Å, 14 Fe at 2.72–3.18 Å
Fe ×4 at 0.0000 0.0000 0.3166; neighbours 1 C at 1.84 Å, 13 Fe at 2.41–3.18 Å
C ×2 at 0.5000 0.5000 0.0000; neighbours 6 Fe at 1.84–2.01 Å
Volume 40.5 Å³ per formula unit, formation energy 96 kJ/mol

### CaYb3
Space group P6_3/mmc (No. 194), 8 atoms in the conventional cell
Cell: a = 7.749 Å, c = 6.300 Å
Ca ×2 at 0.6667 0.3333 0.2500; neighbours 12 Yb at 3.87 Å
Yb ×6 at 0.3318 0.1659 0.7500; neighbours 8 Yb at 3.86–3.89 Å, 4 Ca at 3.87 Å
Volume 163.8 Å³ per formula unit, formation energy 8 kJ/mol
Same arrangement of atoms: MgSn3, MgOs3, MgAl3, CuZn3

### RbYMo2O8
Space group Pbcn (No. 60), 48 atoms in the conventional cell
Cell: a = 5.068 Å, b = 18.911 Å, c = 7.937 Å
Rb ×4 at 0.0000 0.2269 0.7500; neighbours 10 O at 2.80–3.66 Å
Y ×4 at 0.0000 0.9954 0.7500; neighbours 8 O at 2.27–2.49 Å
Mo ×8 at 0.0233 0.5972 0.5128; neighbours 6 O at 1.72–2.73 Å
O ×8 at 0.1019 0.6817 0.9802; neighbours 1 Mo at 1.72 Å, 3 Rb at 2.80–3.66 Å
O ×8 at 0.2682 0.9044 0.8351; neighbours 1 Mo at 1.76 Å, 1 Y at 2.29 Å, 1 Rb at 3.62 Å
O ×8 at 0.2508 0.9670 0.5039; neighbours 2 Mo at 1.84–2.72 Å, 2 Y at 2.39–2.49 Å
O ×8 at 0.2412 0.5901 0.6884; neighbours 2 Mo at 1.78–2.73 Å, 1 Y at 2.27 Å, 1 Rb at 2.94 Å
Volume 190.2 Å³ per formula unit, formation energy -2983 kJ/mol